# Relaxed crystal structures (computed, from a machine-learned potential, ±0.7 kcal/mol per atom)

SmBr
Space group P-6m2 (No. 187), 2 atoms in the conventional cell
Cell: a = 3.936 Å, c = 4.403 Å
Sm ×1 at 0.6667 0.3333 0.5000
Br ×1 at 0.0000 0.0000 0.0000
Volume 59.1 Å³ per formula unit, formation energy -72 kcal/mol
Same arrangement of atoms: YbBr, CaBr

TlLaO3
Space group P6_3mc (No. 186), 10 atoms in the conventional cell
Cell: a = 3.695 Å, c = 12.548 Å
La ×2 at 0.0000 0.0000 0.4915
Tl ×2 at 0.3333 0.6667 0.7564
O ×2 at 0.0000 0.0000 0.2057
O ×2 at 0.3333 0.6667 0.3692
O ×2 at 0.6667 0.3333 0.5523
Volume 74.2 Å³ per formula unit, formation energy -242 kcal/mol

Rb2CuTaSe2
Space group P1 (No. 1), 24 atoms in the conventional cell
Cell: a = 6.536 Å, b = 6.715 Å, c = 16.229 Å, α = 80.53 °, β = 84.38 °, γ = 88.51 °
Rb ×1 at 0.7134 0.1758 0.5002
Rb ×1 at 0.5268 0.5417 0.6519
Rb ×1 at 0.4818 0.4033 0.3017
Rb ×1 at 0.2529 0.3502 0.9008
Rb ×1 at 0.0950 0.6738 0.4930
Rb ×1 at 0.8131 0.7801 0.9159
Rb ×1 at 0.7512 0.2737 0.0757
Rb ×1 at 0.2245 0.6951 0.0973
Ta ×1 at 0.0750 0.1000 0.2658
Ta ×1 at 0.7999 0.8075 0.2864
Ta ×1 at 0.9535 0.2499 0.7229
Ta ×1 at 0.2104 0.9633 0.7268
Cu ×1 at 0.4683 0.9681 0.2000
Cu ×1 at 0.3806 0.9116 0.3441
Cu ×1 at 0.5720 0.0890 0.7837
Cu ×1 at 0.8084 0.9066 0.7057
Se ×1 at 0.2353 0.1815 0.1163
Se ×1 at 0.7243 0.7626 0.1376
Se ×1 at 0.7571 0.2902 0.8647
Se ×1 at 0.9806 0.4327 0.3117
Se ×1 at 0.3255 0.8651 0.8734
Se ×1 at 0.6146 0.7394 0.4365
Se ×1 at 0.1912 0.2008 0.5868
Se ×1 at 0.0447 0.6381 0.7011
Volume 174.8 Å³ per formula unit, formation energy -73 kcal/mol